Lowest-energy products of mixtures of solids, 0 K (computed)

GaN + Tm -> Ga + TmN   -247 ± 20 kJ/mol
Sc2S3 + Ga: no products of lower energy found
PdS + OsS2: no products of lower energy found
TcF4 + CuF2: no products of lower energy found
NdCl3 + HoCl3: no products of lower energy found
5 CCl4 + 4 Nb -> 5 C + 4 NbCl5   -2531 ± 60 kJ/mol
3 SiTe2 + 4 Sm -> 3 Si + 2 Sm2Te3   -1645 ± 50 kJ/mol
Y2Te3 + SrTe: no products of lower energy found
MgS + CaS: no products of lower energy found
InBr3 + Ni: no products of lower energy found

---

HfCl4 + CrCl3: no products of lower energy found

3 CuTe + 2 Dy -> 3 Cu + Dy2Te3
Formation energies (eV): CuTe -0.2603; Dy 0.0000; Cu 0.0000; Dy2Te3 -8.2651.
ΔE = 3×(0.0000) + 1×(-8.2651) − 3×(-0.2603) − 2×(0.0000) ≈ -7.48 ± 0.3 eV

2 HgS + W -> 2 Hg + WS2
Formation energies (eV): HgS -0.503; W 0.000; Hg 0.000; WS2 -2.688.
ΔE = 2×(0.000) + 1×(-2.688) − 2×(-0.503) − 1×(0.000) ≈ -1.68 ± 0.17 eV

HfTe2 + Mo: no products of lower energy found

3 BeBr2 + 2 Pr -> 3 Be + 2 PrBr3
Formation energies (eV): BeBr2 -3.672; Pr 0.000; Be 0.000; PrBr3 -8.787.
ΔE = 3×(0.000) + 2×(-8.787) − 3×(-3.672) − 2×(0.000) ≈ -6.56 ± 0.2 eV

4 RbF + Nd -> 3 Rb + RbNdF4
Formation energies (eV): RbF -5.78; Nd 0.00; Rb 0.00; RbNdF4 -23.68.
ΔE = 3×(0.00) + 1×(-23.68) − 4×(-5.78) − 1×(0.00) = -0.56 ± 0.18 eV

5 IrF3 + 3 Ta -> 5 Ir + 3 TaF5
Formation energies (eV): IrF3 -5.637; Ta 0.000; Ir 0.000; TaF5 -19.937.
ΔE = 5×(0.000) + 3×(-19.937) − 5×(-5.637) − 3×(0.000) ≈ -31.63 ± 0.5 eV

HfBr4 + NiBr2: no products of lower energy found

Ag2S + ZnS: no products of lower energy found

Sb2O3 + Al2O3: no products of lower energy found

---

Bi2Te3 + 2 Pr → 2 Bi + Pr2Te3
Formation energies (kcal/mol): Bi2Te3 -19.86; Pr 0.00; Bi 0.00; Pr2Te3 -198.40.
ΔE = 2×(0.00) + 1×(-198.40) − 1×(-19.86) − 2×(0.00) ≈ -179 ± 6 kcal/mol

4 Tl2Te3 + 2 CuTe → 5 Te + 7 TlTe + Cu2TlTe2
Formation energies (kcal/mol): Tl2Te3 -19.412; CuTe -6.003; Te 0.000; TlTe -9.778; Cu2TlTe2 -24.677.
ΔE = 5×(0.000) + 7×(-9.778) + 1×(-24.677) − 4×(-19.412) − 2×(-6.003) ≈ -3 ± 20 kcal/mol

LiCl + Pa: no products of lower energy found

XeF6 + FeF3: no products of lower energy found

TmN + Zn: no products of lower energy found

BaI2 + PmI3: no products of lower energy found